## Relaxed crystal structures (computed, from a machine-learned potential, ±1.2 kcal/mol per atom)

Rb2Cd3H10S4O21
Space group P2_1/c (No. 14), 160 atoms in the conventional cell
Cell: a = 19.598 Å, b = 9.750 Å, c = 9.913 Å, β = 101.69 °
Rb ×4 at 0.7426 0.4898 0.2351; neighbours 12 O at 2.77–3.60 Å
Rb ×4 at 0.1221 0.6617 0.3643; neighbours 12 O at 2.90–3.75 Å
Cd ×4 at 0.0600 0.2745 0.4431; neighbours 6 O at 2.26–2.35 Å
Cd ×4 at 0.6560 0.1411 0.0563; neighbours 6 O at 2.21–2.33 Å
Cd ×4 at 0.3229 0.3452 0.1693; neighbours 6 O at 2.23–2.31 Å
H ×4 at 0.3914 0.1165 0.4393; neighbours 1 O at 0.97 Å
H ×4 at 0.0574 0.5846 0.0331; neighbours 1 O at 0.97 Å
H ×4 at 0.5815 0.3274 0.1788; neighbours 1 O at 0.97 Å
H ×4 at 0.0177 0.8645 0.3916; neighbours 1 O at 0.98 Å
H ×4 at 0.4191 0.5001 0.0433; neighbours 1 O at 0.97 Å
H ×4 at 0.5651 0.0073 0.2066; neighbours 1 O at 0.99 Å
H ×4 at 0.1548 0.4363 0.0584; neighbours 1 O at 0.98 Å
H ×4 at 0.4188 0.4123 0.4135; neighbours 1 O at 0.99 Å
H ×4 at 0.5250 0.2519 0.0733; neighbours 1 O at 0.98 Å
H ×4 at 0.1274 0.3723 0.1782; neighbours 1 O at 0.98 Å
S ×4 at 0.4372 0.0797 0.1888; neighbours 4 O at 1.46–1.49 Å
S ×4 at 0.2516 0.6621 0.1103; neighbours 4 O at 1.45–1.49 Å
S ×4 at 0.2306 0.3547 0.4313; neighbours 4 O at 1.47 Å
S ×4 at 0.0636 0.0253 0.2117; neighbours 4 O at 1.45–1.49 Å
O ×4 at 0.2509 0.5003 0.4492; neighbours 1 S at 1.48 Å, 1 Cd at 2.29 Å, 2 Rb at 2.95–3.11 Å
O ×4 at 0.3907 0.1631 0.2572; neighbours 1 S at 1.48 Å, 1 Cd at 2.28 Å, 1 Rb at 3.13 Å
O ×4 at 0.0340 0.1597 0.2413; neighbours 1 S at 1.49 Å, 1 Cd at 2.26 Å, 1 Rb at 3.03 Å
O ×4 at 0.5711 0.2935 0.0846; neighbours 2 H at 0.97 Å, 1 Cd at 2.29 Å
O ×4 at 0.5973 0.4457 0.3510; neighbours 1 S at 1.49 Å, 1 Cd at 2.29 Å, 1 Rb at 3.31 Å
O ×4 at 0.2766 0.2810 0.3561; neighbours 1 S at 1.47 Å, 1 Cd at 2.31 Å, 1 Rb at 2.98 Å
O ×4 at 0.3968 0.4706 0.3350; neighbours 2 H at 0.99 Å, 2 Cd at 2.31–2.33 Å
O ×4 at 0.3804 0.4378 0.0143; neighbours 2 H at 0.97 Å, 1 Cd at 2.27 Å, 1 Rb at 3.16 Å
O ×4 at 0.1884 0.7263 0.1352; neighbours 1 S at 1.45 Å, 3 Rb at 2.91–3.06 Å
O ×4 at 0.1571 0.3475 0.3571; neighbours 1 S at 1.48 Å, 1 Cd at 2.35 Å, 1 Rb at 3.14 Å
O ×4 at 0.6872 0.2018 0.2838; neighbours 1 S at 1.48 Å, 1 Cd at 2.29 Å, 1 Rb at 3.08 Å
O ×4 at 0.2651 0.7058 0.9746; neighbours 1 S at 1.49 Å, 1 Cd at 2.21 Å, 2 Rb at 2.80–3.08 Å
O ×4 at 0.2357 0.2093 0.0677; neighbours 1 S at 1.47 Å, 1 Cd at 2.23 Å, 1 Rb at 2.87 Å
O ×4 at 0.1240 0.5102 0.8171; neighbours 1 S at 1.45 Å, 2 Rb at 2.77–3.23 Å
O ×4 at 0.4486 0.1528 0.0649; neighbours 1 S at 1.48 Å
O ×4 at 0.2435 0.5107 0.1076; neighbours 1 S at 1.48 Å, 1 Cd at 2.24 Å, 1 Rb at 3.46 Å
O ×4 at 0.1122 0.4010 0.0822; neighbours 2 H at 0.98 Å, 1 Cd at 2.30 Å, 1 Rb at 3.75 Å
O ×4 at 0.0319 0.8372 0.4880; neighbours 2 H at 0.97 Å, 1 Cd at 2.32 Å, 1 Rb at 2.90 Å
O ×4 at 0.5032 0.0572 0.2849; neighbours 1 S at 1.46 Å
O ×4 at 0.0818 0.0350 0.0740; neighbours 1 S at 1.48 Å, 1 Cd at 2.26 Å, 2 Rb at 3.05–3.60 Å
O ×4 at 0.0088 0.5806 0.7099; neighbours 1 S at 1.49 Å, 1 Cd at 2.30 Å, 2 Rb at 3.45–3.49 Å
Volume 463.7 Å³ per formula unit, formation energy -1426 kcal/mol

---

Li5CoNi9O20
Space group P1 (No. 1), 35 atoms in the conventional cell
Cell: a = 2.822 Å, b = 11.191 Å, c = 11.487 Å, α = 114.96 °, β = 90.68 °, γ = 97.19 °
Li ×1 at 0.0308 0.9924 0.2432; neighbours 6 O at 2.00–2.19 Å
Li ×1 at 0.2060 0.4026 0.6537; neighbours 6 O at 2.00–2.17 Å
Li ×1 at 0.1740 0.3854 0.1339; neighbours 6 O at 1.98–2.28 Å
Li ×1 at 0.9838 0.9982 0.7477; neighbours 6 O at 2.02–2.16 Å
Li ×1 at 0.7980 0.6242 0.3714; neighbours 6 O at 1.95–2.40 Å
Co ×1 at 0.4060 0.8012 0.3000; neighbours 6 O at 1.86–1.91 Å
Ni ×1 at 0.0036 0.9986 0.9991; neighbours 6 O at 1.87–2.06 Å
Ni ×1 at 0.7877 0.6019 0.1018; neighbours 6 O at 1.87–1.92 Å
Ni ×1 at 0.0080 1.0000 0.4990; neighbours 6 O at 1.87–1.99 Å
Ni ×1 at 0.1983 0.4006 0.9002; neighbours 6 O at 1.87–2.06 Å
Ni ×1 at 0.3726 0.7969 0.8011; neighbours 6 O at 1.84–1.89 Å
Ni ×1 at 0.2059 0.3975 0.3998; neighbours 6 O at 1.86–2.07 Å
Ni ×1 at 0.6104 0.2004 0.6990; neighbours 6 O at 1.85–1.88 Å
Ni ×1 at 0.7768 0.6020 0.5995; neighbours 6 O at 1.85–1.93 Å
Ni ×1 at 0.6374 0.1993 0.1995; neighbours 6 O at 1.85–1.88 Å
O ×1 at 0.0986 0.1895 0.5874; neighbours 3 Ni at 1.87–1.91 Å, 1 Li at 2.15 Å
O ×1 at 0.1210 0.2099 0.8099; neighbours 3 Ni at 1.87–1.92 Å, 1 Li at 2.15 Å
O ×1 at 0.4422 0.9802 0.8735; neighbours 3 Ni at 1.84–2.06 Å, 2 Li at 2.02–2.16 Å
O ×1 at 0.2740 0.5879 0.9898; neighbours 3 Ni at 1.87–1.89 Å
O ×1 at 0.1468 0.2086 0.3104; neighbours 3 Ni at 1.87–1.90 Å, 1 Li at 2.19 Å
O ×1 at 0.2683 0.5871 0.4810; neighbours 3 Ni at 1.91–1.93 Å, 2 Li at 2.01–2.08 Å
O ×1 at 0.2842 0.6095 0.7112; neighbours 3 Ni at 1.88 Å, 1 Li at 2.10 Å
O ×1 at 0.1273 0.1886 0.0879; neighbours 3 Ni at 1.87–1.91 Å, 1 Li at 2.02 Å
O ×1 at 0.2999 0.6111 0.2177; neighbours 1 Co at 1.91 Å, 2 Ni at 1.91 Å, 3 Li at 2.19–2.27 Å
O ×1 at 0.5157 0.9865 0.3796; neighbours 1 Co at 1.86 Å, 2 Ni at 1.89–1.97 Å, 2 Li at 2.10–2.17 Å
O ×1 at 0.7297 0.3849 0.7752; neighbours 3 Ni at 1.85–2.06 Å, 2 Li at 2.00–2.10 Å
O ×1 at 0.5002 0.0149 0.6210; neighbours 3 Ni at 1.86–1.99 Å, 2 Li at 2.06–2.12 Å
O ×1 at 0.7458 0.3865 0.2762; neighbours 3 Ni at 1.87–2.07 Å, 3 Li at 2.04–2.40 Å
O ×1 at 0.8832 0.8112 0.9129; neighbours 3 Ni at 1.86–1.89 Å
O ×1 at 0.8652 0.7882 0.6891; neighbours 3 Ni at 1.88 Å, 1 Li at 2.13 Å
O ×1 at 0.6725 0.4179 0.5255; neighbours 3 Ni at 1.85–2.06 Å, 2 Li at 2.03–2.17 Å
O ×1 at 0.5627 0.0155 0.1245; neighbours 3 Ni at 1.85–2.06 Å, 2 Li at 2.00–2.10 Å
O ×1 at 0.6663 0.4160 0.0246; neighbours 3 Ni at 1.87–2.06 Å, 2 Li at 1.98–2.05 Å
O ×1 at 0.9192 0.8143 0.4141; neighbours 1 Ni at 1.87 Å, 2 Co at 1.89 Å, 1 Li at 1.95 Å
O ×1 at 0.8935 0.7880 0.1865; neighbours 1 Ni at 1.87 Å, 2 Co at 1.88 Å, 1 Li at 2.08 Å
Volume 325.5 Å³ per formula unit, formation energy -1018 kcal/mol

---

DyRh5
Space group P6/mmm (No. 191), 6 atoms in the conventional cell
Cell: a = 5.154 Å, c = 4.292 Å
Dy ×1 at 0.0000 0.0000 0.0000; neighbours 18 Rh at 2.98–3.35 Å, 2 Dy at 4.29 Å
Rh ×3 at 0.0000 0.5000 0.5000; neighbours 8 Rh at 2.58–2.61 Å, 4 Dy at 3.35 Å
Rh ×2 at 0.3333 0.6667 0.0000; neighbours 9 Rh at 2.61–2.98 Å, 3 Dy at 2.98 Å
Volume 98.7 Å³ per formula unit, formation energy -34 kcal/mol
Same arrangement of atoms: GdRh5, HoNi5, EuCu5, YbNi5